## Crystal structure (calculated, ±0.03 eV/atom)

KSnBr3
Space group Pnma (No. 62), 20 atoms in the conventional cell
Cell: a = 8.674 Å, b = 4.440 Å, c = 16.344 Å
K ×4 at 0.0839 0.2500 0.6557; neighbours 9 Br at 3.31–3.82 Å
Sn ×4 at 0.1232 0.7500 0.9334; neighbours 6 Br at 2.64–3.61 Å
Br ×4 at 0.3168 0.2500 0.0049; neighbours 2 Sn at 3.02 Å, 3 K at 3.43–3.50 Å
Br ×4 at 0.0353 0.7500 0.1492; neighbours 3 Sn at 2.94–3.61 Å, 2 K at 3.31–3.35 Å
Br ×4 at 0.3062 0.7500 0.8044; neighbours 1 Sn at 2.64 Å, 4 K at 3.34–3.82 Å
Volume 157.4 Å³ per formula unit, formation energy -1.309 eV/atom